Relaxed crystal structures (computed, machine-learned potential, ±1.2 kcal/mol per atom)

LiH11B2N2
Space group P2_1/c (No. 14), 64 atoms in the conventional cell
Cell: a = 6.809 Å, b = 14.512 Å, c = 5.051 Å, β = 99.08 °
Li ×4; neighbours 2 H at 1.94–1.96 Å, 1 N at 2.01 Å
B ×4; neighbours 3 H at 1.21 Å, 1 N at 1.59 Å
B ×4; neighbours 3 H at 1.23 Å, 1 N at 1.54 Å
H ×4; neighbours 1 B at 1.22 Å
H ×4; neighbours 1 B at 1.21 Å
H ×4; neighbours 1 B at 1.21 Å
H ×4; neighbours 1 N at 1.02 Å
H ×4; neighbours 1 N at 1.02 Å
H ×4; neighbours 1 N at 1.02 Å
H ×4; neighbours 1 N at 1.02 Å
H ×4; neighbours 1 N at 1.02 Å
H ×4; neighbours 1 B at 1.24 Å
H ×4; neighbours 1 B at 1.23 Å, 1 Li at 1.96 Å
H ×4; neighbours 1 B at 1.24 Å, 1 Li at 1.94 Å
N ×4; neighbours 3 H at 1.02 Å, 1 B at 1.59 Å
N ×4; neighbours 2 H at 1.02 Å, 1 B at 1.54 Å, 1 Li at 2.01 Å
Volume 123.2 Å³ per formula unit, formation energy -130 kcal/mol

LiH12BN4
Space group Pca2_1 (No. 29), 72 atoms in the conventional cell
Cell: a = 11.961 Å, b = 6.421 Å, c = 7.404 Å
Li ×4; neighbours 4 N at 2.04–2.06 Å
B ×4; neighbours 4 H at 1.22 Å
H ×4; neighbours 1 B at 1.23 Å
H ×4; neighbours 1 B at 1.22 Å
H ×4; neighbours 1 B at 1.23 Å
H ×4; neighbours 1 B at 1.23 Å
H ×4; neighbours 1 N at 1.02 Å
H ×4; neighbours 1 N at 1.02 Å
H ×4; neighbours 1 N at 1.02 Å
H ×4; neighbours 1 N at 1.02 Å
H ×4; neighbours 1 N at 1.02 Å
H ×4; neighbours 1 N at 1.02 Å
H ×4; neighbours 1 N at 1.02 Å
H ×4; neighbours 1 N at 1.02 Å
N ×4; neighbours 2 H at 1.02 Å, 1 N at 1.44 Å, 1 Li at 2.06 Å
N ×4; neighbours 2 H at 1.02 Å, 1 N at 1.44 Å, 1 Li at 2.04 Å
N ×4; neighbours 2 H at 1.02 Å, 1 N at 1.44 Å, 1 Li at 2.05 Å
N ×4; neighbours 2 H at 1.02 Å, 1 N at 1.44 Å, 1 Li at 2.04 Å
Volume 142.2 Å³ per formula unit, formation energy -76 kcal/mol